Relaxed crystal structure (calculated, machine-learned potential, ±0.03 eV/atom)

Li4SrCo4La15O32
Space group C2 (No. 5), 112 atoms in the conventional cell
Cell: a = 11.904 Å, b = 12.560 Å, c = 10.637 Å, β = 116.54 °
Sr ×2 at 0.0000 0.6130 0.0000; neighbours 9 O at 2.57–2.87 Å
Li ×4 at 0.7500 0.7485 0.3753; neighbours 6 O at 1.90–2.30 Å
Li ×4 at 0.7508 0.7463 0.8750; neighbours 6 O at 1.90–2.32 Å
La ×4 at 0.5003 0.6125 0.7484; neighbours 9 O at 2.50–2.71 Å
La ×4 at 0.4998 0.8871 0.2516; neighbours 9 O at 2.51–2.69 Å
La ×4 at 0.7535 0.6143 0.1253; neighbours 9 O at 2.31–2.72 Å
La ×4 at 0.7482 0.1165 0.3726; neighbours 9 O at 2.32–2.75 Å
La ×4 at 0.7506 0.3845 0.3753; neighbours 9 O at 2.33–2.74 Å
La ×4 at 0.7519 0.8865 0.1259; neighbours 9 O at 2.31–2.70 Å
La ×2 at 0.0000 0.6157 0.5000; neighbours 9 O at 2.51–2.73 Å
La ×2 at 0.0000 0.8846 0.5000; neighbours 9 O at 2.50–2.77 Å
La ×2 at 0.0000 0.8787 0.0000; neighbours 9 O at 2.46–2.82 Å
Co ×2 at 0.5000 0.7493 0.0000; neighbours 6 O at 1.81–2.04 Å
Co ×2 at 0.5000 0.7499 0.5000; neighbours 6 O at 1.86–2.05 Å
Co ×4 at 0.9996 0.7509 0.2504; neighbours 6 O at 1.86–2.05 Å
O ×4 at 0.3810 0.7497 0.0626; neighbours 1 Co at 1.81 Å, 1 Li at 1.96 Å, 4 La at 2.54–2.58 Å
O ×4 at 0.3782 0.7500 0.5647; neighbours 1 Co at 1.86 Å, 1 Li at 1.90 Å, 4 La at 2.52–2.56 Å
O ×4 at 0.3800 0.7491 0.8182; neighbours 1 Co at 1.82 Å, 1 Li at 1.95 Å, 4 La at 2.55–2.58 Å
O ×4 at 0.3791 0.7506 0.3135; neighbours 1 Co at 1.86 Å, 1 Li at 1.91 Å, 4 La at 2.51–2.56 Å
O ×2 at 0.5000 0.5867 0.5000; neighbours 1 Co at 2.05 Å, 5 La at 2.54–2.71 Å
O ×2 at 0.5000 0.5865 0.0000; neighbours 1 Co at 2.04 Å, 5 La at 2.61–2.72 Å
O ×2 at 0.5000 0.9073 0.0000; neighbours 1 Co at 1.98 Å, 1 Sr at 2.58 Å, 4 La at 2.69 Å
O ×2 at 0.5000 0.9130 0.5000; neighbours 1 Co at 2.05 Å, 5 La at 2.55–2.68 Å
O ×4 at 0.7457 0.9315 0.3710; neighbours 1 Li at 2.30 Å, 5 La at 2.32–2.77 Å
O ×4 at 0.7419 0.9307 0.8730; neighbours 5 La at 2.31–2.82 Å, 1 Li at 2.32 Å
O ×4 at 0.7504 0.0697 0.6264; neighbours 1 Li at 2.25 Å, 5 La at 2.33–2.75 Å
O ×4 at 0.7353 0.5700 0.8688; neighbours 1 Li at 2.22 Å, 4 La at 2.31–2.72 Å, 1 Sr at 2.87 Å
O ×4 at 0.8770 0.7515 0.3141; neighbours 1 Co at 1.86 Å, 1 Li at 1.90 Å, 4 La at 2.50–2.55 Å
O ×4 at 0.8783 0.7512 0.5633; neighbours 1 Co at 1.86 Å, 1 Li at 1.90 Å, 4 La at 2.50–2.55 Å
O ×4 at 0.8766 0.7525 0.8115; neighbours 1 Co at 1.86 Å, 1 Li at 1.90 Å, 3 La at 2.46–2.52 Å, 1 Sr at 2.57 Å
O ×4 at 0.8753 0.7528 0.0646; neighbours 1 Co at 1.87 Å, 1 Li at 1.90 Å, 3 La at 2.47–2.53 Å, 1 Sr at 2.58 Å
O ×4 at 0.9996 0.5874 0.2549; neighbours 1 Co at 2.05 Å, 4 La at 2.52–2.67 Å, 1 Sr at 2.73 Å
O ×4 at 0.9992 0.9131 0.7481; neighbours 1 Co at 2.04 Å, 5 La at 2.50–2.71 Å
Volume 711.3 Å³ per formula unit, formation energy −3.129 eV/atom